# Lowest-energy products of mixtures of solids, 0 K (calculated)

KCl + Cu: no products of lower energy found
3 ReF7 + 7 Bi → 3 Re + 7 BiF3   -464 ± 14 kcal/mol

KCl + GeCl4: no products of lower energy found
6 Sm2Se3 + Mo -> MoSe2 + 4 Sm3Se4   -3 ± 30 kcal/mol
4 LaF3 + 3 Rb -> La + 3 RbLaF4   -4 ± 9 kcal/mol